Relaxed crystal structures (calculated, machine-learned potential, ±0.05 eV per atom)

MgSi2
Space group Amm2 (No. 38), 24 atoms in the conventional cell
Cell: a = 12.044 Å, b = 3.432 Å, c = 10.235 Å
Mg ×2 at 0.5000 0.0000 0.0052
Mg ×4 at 0.7670 0.5000 0.4965
Mg ×2 at 0.0000 0.0000 0.3499
Si ×4 at 0.7644 0.0000 0.2805
Si ×4 at 0.6364 0.5000 0.1932
Si ×2 at 0.0000 0.0000 0.0526
Si ×2 at 0.5000 0.0000 0.2847
Si ×4 at 0.8912 0.5000 0.1717
Volume 52.9 Å³ per formula unit, formation energy 0.69 eV per formula unit

MgCO3
Space group R-3c (No. 167), 30 atoms in the conventional cell
Cell: a = 4.616 Å, c = 14.887 Å
Mg ×6 at 0.0000 0.0000 0.5000
C ×6 at 0.3333 0.6667 0.4167
O ×18 at 0.3333 0.3891 0.4167
Volume 45.8 Å³ per formula unit, formation energy -11.64 eV per formula unit


Isostructural Mg3J, J = Ir, Pt, Au and Hg, P6_3/mmc (No. 194) (±0.05 eV/atom)

compound  a (Å)  c (Å)  volume per formula unit (Å³)  J–Mg distance (Å)  formation energy from the elements (eV/atom)
Mg3Ir     4.541  8.198  73.2                          2.62               -0.247
Mg3Pt     4.570  8.277  74.8                          2.64               -0.531
Mg3Au     4.652  8.425  78.9                          2.69               -0.369
Mg3Hg     4.800  8.557  85.4                          2.77               -0.181


Relaxed crystal structures (±1.5 kcal/mol per atom)

MgTaRh2
Space group I4/mmm (No. 139), 8 atoms in the conventional cell
Cell: a = 4.251 Å, c = 6.653 Å
Mg ×2 at 0.5000 0.5000 0.5000; neighbours 8 Rh at 2.70 Å, 6 Ta at 3.01–3.33 Å
Ta ×2 at 0.0000 0.0000 0.5000; neighbours 8 Rh at 2.70 Å, 6 Mg at 3.01–3.33 Å
Rh ×4 at 0.5000 0.0000 0.7500; neighbours 4 Mg at 2.70 Å, 4 Ta at 2.70 Å, 6 Rh at 3.01–3.33 Å
Volume 60.1 Å³ per formula unit, formation energy -54 kcal/mol

MgThRh2
Space group Fm-3m (No. 225), 16 atoms in the conventional cell
Cell: a = 6.705 Å
Th ×4 at 0.5000 0.5000 0.0000; neighbours 8 Rh at 2.90 Å, 6 Mg at 3.35 Å, 12 Th at 4.74 Å
Mg ×4 at 0.5000 0.0000 0.0000; neighbours 8 Rh at 2.90 Å, 6 Th at 3.35 Å
Rh ×8 at 0.2500 0.7500 0.7500; neighbours 4 Th at 2.90 Å, 4 Mg at 2.90 Å, 6 Rh at 3.35 Å
Volume 75.3 Å³ per formula unit, formation energy -62 kcal/mol

MgTiRh2
Space group Fm-3m (No. 225), 16 atoms in the conventional cell
Cell: a = 6.124 Å
Mg ×4 at 0.0000 0.0000 0.0000; neighbours 8 Rh at 2.65 Å, 6 Ti at 3.06 Å
Ti ×4 at 0.5000 0.5000 0.5000; neighbours 8 Rh at 2.65 Å, 6 Mg at 3.06 Å
Rh ×8 at 0.7500 0.7500 0.7500; neighbours 4 Mg at 2.65 Å, 4 Ti at 2.65 Å, 6 Rh at 3.06 Å
Volume 57.4 Å³ per formula unit, formation energy -71 kcal/mol

MgRh2Tl
Space group Fm-3m (No. 225), 16 atoms in the conventional cell
Cell: a = 6.322 Å
Mg ×4 at 0.0000 0.0000 0.0000; neighbours 8 Rh at 2.74 Å, 6 Tl at 3.16 Å
Tl ×4 at 0.5000 0.0000 0.0000; neighbours 8 Rh at 2.74 Å, 6 Mg at 3.16 Å
Rh ×8 at 0.2500 0.7500 0.2500; neighbours 4 Tl at 2.74 Å, 4 Mg at 2.74 Å, 6 Rh at 3.16 Å
Volume 63.2 Å³ per formula unit, formation energy -30 kcal/mol

MgVRh2
Space group Fm-3m (No. 225), 16 atoms in the conventional cell
Cell: a = 6.061 Å
Mg ×4 at 0.0000 0.5000 0.0000; neighbours 8 Rh at 2.62 Å, 6 V at 3.03 Å
V ×4 at 0.5000 0.5000 0.0000; neighbours 8 Rh at 2.62 Å, 6 Mg at 3.03 Å
Rh ×8 at 0.2500 0.7500 0.2500; neighbours 4 V at 2.62 Å, 4 Mg at 2.62 Å, 6 Rh at 3.03 Å
Volume 55.7 Å³ per formula unit, formation energy -40 kcal/mol

Mg2RhZn
Space group Fm-3m (No. 225), 16 atoms in the conventional cell
Cell: a = 6.297 Å
Mg ×8 at 0.2500 0.2500 0.2500; neighbours 4 Rh at 2.73 Å, 4 Zn at 2.73 Å, 6 Mg at 3.15 Å
Zn ×4 at 0.5000 0.0000 0.5000; neighbours 8 Mg at 2.73 Å, 6 Rh at 3.15 Å
Rh ×4 at 0.5000 0.5000 0.5000; neighbours 8 Mg at 2.73 Å, 6 Zn at 3.15 Å
Volume 62.4 Å³ per formula unit, formation energy -26 kcal/mol

Mg3Ru
Space group Fm-3m (No. 225), 16 atoms in the conventional cell
Cell: a = 6.495 Å
Mg ×8 at 0.2500 0.2500 0.7500; neighbours 10 Mg at 2.81–3.25 Å, 4 Ru at 2.81 Å
Mg ×4 at 0.0000 0.0000 0.0000; neighbours 8 Mg at 2.81 Å, 6 Ru at 3.25 Å
Ru ×4 at 0.0000 0.0000 0.5000; neighbours 14 Mg at 2.81–3.25 Å
Volume 68.5 Å³ per formula unit, formation energy 8 kcal/mol

Mg3Ru
Space group I4/mmm (No. 139), 8 atoms in the conventional cell
Cell: a = 4.027 Å, c = 8.483 Å
Mg ×2 at 0.5000 0.5000 0.0000; neighbours 4 Ru at 2.85 Å, 8 Mg at 2.92 Å
Mg ×4 at 0.5000 0.0000 0.7500; neighbours 8 Mg at 2.85–2.92 Å, 4 Ru at 2.92 Å
Ru ×2 at 0.5000 0.5000 0.5000; neighbours 12 Mg at 2.85–2.92 Å
Volume 68.8 Å³ per formula unit, formation energy 7 kcal/mol


Isostructural Mg3Z, Z = Pa, U, Np and Pu, Fm-3m (No. 225)

compound,a (Å),Z–Mg distance (Å),energy of formation (kcal/mol)
Mg3Pa,7.224,3.13,23
Mg3U,7.281,3.15,24
Mg3Np,7.286,3.16,14
Mg3Pu,7.282,3.15,1


Isostructural MgG, G = La, Ce, Nd, Pm, Eu, Gd, Dy and Yb, Pm-3m (No. 221) (±5 kJ/mol per atom)

compound  a (Å)  volume per formula unit (Å³)  G–Mg distance (Å)  formation energy from the elements (kJ/mol)
MgLa      3.950  61.6                          3.42               -28
MgCe      3.886  58.7                          3.37               -21
MgNd      3.851  57.1                          3.34               -23
MgPm      3.832  56.3                          3.32               -24
MgEu      4.074  67.6                          3.53               -17
MgGd      3.800  54.9                          3.29               -22
MgDy      3.761  53.2                          3.26               -20
MgYb      3.923  60.4                          3.40               -12


Isostructural MgX5, X = Dy, Ho, Er and Yb, R32 (No. 155)

compound,a (Å),c (Å),energy of formation (kJ/mol)
MgDy5,6.031,16.745,6
MgHo5,6.015,16.681,8
MgEr5,6.000,16.639,9
MgYb5,6.437,18.147,9